Crystal structures (computed, ±0.04 eV/atom)

Te4N5F21
Space group P1 (No. 1), 60 atoms in the conventional cell
Cell: a = 4.878 Å, b = 12.640 Å, c = 16.803 Å, α = 101.06 °, β = 93.68 °, γ = 92.72 °
Te ×1; neighbours 4 F at 1.84–1.92 Å
Te ×1; neighbours 6 F at 1.81 Å
Te ×1; neighbours 4 F at 1.84–1.99 Å
Te ×1; neighbours 6 F at 1.81–1.83 Å
Te ×1; neighbours 4 F at 1.83–1.98 Å
Te ×1; neighbours 6 F at 1.81 Å
Te ×1; neighbours 4 F at 1.85–1.94 Å
Te ×1; neighbours 6 F at 1.81 Å
N ×1; neighbours 2 N at 1.21–1.49 Å
N ×1; neighbours 2 N at 1.18 Å
N ×1; neighbours 1 N at 1.10 Å
N ×1; neighbours 1 F at 1.32 Å
N ×1; neighbours 1 F at 1.41 Å, 2 N at 1.48 Å
N ×1
N ×1; neighbours 1 N at 1.10 Å
N ×1; neighbours 1 N at 1.18 Å
N ×1; neighbours 2 N at 1.21–1.48 Å
N ×1; neighbours 1 N at 1.18 Å
F ×1; neighbours 1 Te at 1.85 Å
F ×1; neighbours 1 Te at 1.82 Å
F ×1; neighbours 1 Te at 1.84 Å
F ×1; neighbours 1 Te at 1.82 Å
F ×1; neighbours 1 Te at 1.85 Å
F ×1; neighbours 1 Te at 1.82 Å
F ×1; neighbours 1 Te at 1.85 Å
F ×1; neighbours 1 Te at 1.82 Å
F ×1; neighbours 1 Te at 1.90 Å
F ×1; neighbours 1 Te at 1.83 Å
F ×1; neighbours 1 Te at 1.89 Å
F ×1; neighbours 1 Te at 1.82 Å
F ×1; neighbours 1 Te at 1.98 Å
F ×1; neighbours 1 Te at 1.82 Å
F ×1; neighbours 1 Te at 1.94 Å
F ×1; neighbours 1 Te at 1.83 Å
F ×1; neighbours 1 Te at 1.92 Å
F ×1; neighbours 1 Te at 1.81 Å
F ×1; neighbours 1 Te at 1.99 Å
F ×1; neighbours 1 Te at 1.81 Å
F ×1; neighbours 1 Te at 1.90 Å
F ×1; neighbours 1 Te at 1.82 Å
F ×1; neighbours 1 Te at 1.94 Å
F ×1; neighbours 1 Te at 1.82 Å
F ×1; neighbours 1 Te at 1.84 Å
F ×1; neighbours 1 Te at 1.82 Å
F ×1; neighbours 1 Te at 1.84 Å
F ×1; neighbours 1 Te at 1.82 Å
F ×1; neighbours 1 Te at 1.83 Å
F ×1; neighbours 1 Te at 1.81 Å
F ×1; neighbours 1 Te at 1.86 Å
F ×1; neighbours 1 Te at 1.81 Å
F ×1; neighbours 1 Te at 1.82 Å
F ×1; neighbours 1 Te at 1.81 Å
F ×1; neighbours 1 Te at 1.82 Å
F ×1; neighbours 1 Te at 1.82 Å
F ×1; neighbours 1 Te at 1.83 Å
F ×1; neighbours 1 Te at 1.82 Å
F ×1; neighbours 1 Te at 1.82 Å
F ×1; neighbours 1 Te at 1.82 Å
F ×1; neighbours 1 N at 1.41 Å
F ×1; neighbours 1 N at 1.32 Å
Volume 506.4 Å³ per formula unit, formation energy -1.411 eV/atom

ThN4F8
Space group P-1 (No. 2), 26 atoms in the conventional cell
Cell: a = 7.484 Å, b = 7.908 Å, c = 9.366 Å, α = 93.72 °, β = 112.90 °, γ = 90.78 °
Th ×2; neighbours 7 F at 2.10–2.89 Å
N ×2; neighbours 1 F at 1.32 Å
N ×2; neighbours 1 F at 1.34 Å
N ×2; neighbours 1 F at 1.30 Å
N ×2; neighbours 1 F at 1.32 Å
F ×2; neighbours 1 N at 1.32 Å
F ×2; neighbours 1 Th at 2.11 Å
F ×2; neighbours 1 N at 1.34 Å, 1 Th at 2.89 Å
F ×2; neighbours 2 Th at 2.31–2.37 Å
F ×2; neighbours 1 N at 1.32 Å
F ×2; neighbours 1 Th at 2.10 Å
F ×2; neighbours 2 Th at 2.33 Å
F ×2; neighbours 1 N at 1.30 Å
Volume 254.5 Å³ per formula unit, formation energy -0.832 eV/atom

Th10N9F13
Space group C2 (No. 5), 64 atoms in the conventional cell
Cell: a = 5.710 Å, b = 5.706 Å, c = 29.534 Å, β = 90.56 °
Th ×4; neighbours 4 N at 2.33–2.34 Å, 4 F at 2.66 Å
Th ×4; neighbours 4 N at 2.33 Å, 4 F at 2.66 Å
Th ×4; neighbours 2 N at 2.26–2.64 Å, 9 F at 2.36–3.15 Å
Th ×4; neighbours 4 N at 2.33–2.35 Å, 5 F at 2.59–3.19 Å
Th ×4; neighbours 4 N at 2.34 Å, 4 F at 2.65 Å
N ×4; neighbours 4 Th at 2.33–2.34 Å
N ×4; neighbours 4 Th at 2.34 Å
N ×4; neighbours 4 Th at 2.33–2.35 Å
N ×4; neighbours 4 Th at 2.33 Å
N ×2; neighbours 4 Th at 2.26–2.64 Å
F ×4; neighbours 4 Th at 2.36–3.15 Å
F ×4; neighbours 4 Th at 2.62–2.77 Å
F ×2; neighbours 4 Th at 2.40–2.53 Å
F ×2; neighbours 4 Th at 2.66 Å
F ×4; neighbours 4 Th at 2.66 Å
F ×4; neighbours 4 Th at 2.43–3.19 Å
F ×4; neighbours 4 Th at 2.65–2.67 Å
F ×2; neighbours 4 Th at 2.66 Å
Volume 481.1 Å³ per formula unit, formation energy -3.144 eV/atom

TiNF5
Space group Pc (No. 7), 112 atoms in the conventional cell
Cell: a = 11.919 Å, b = 8.095 Å, c = 18.620 Å, β = 105.26 °
Ti ×2; neighbours 5 F at 1.73–2.09 Å
Ti ×2; neighbours 5 F at 1.73–2.09 Å
Ti ×2; neighbours 5 F at 1.74–2.09 Å
Ti ×2; neighbours 5 F at 1.74–2.09 Å
Ti ×2; neighbours 6 F at 1.73–2.43 Å
Ti ×2; neighbours 6 F at 1.73–2.43 Å
Ti ×2; neighbours 5 F at 1.74–2.06 Å
Ti ×2; neighbours 5 F at 1.74–2.07 Å
N ×2; neighbours 1 N at 1.22 Å, 1 F at 1.37 Å
N ×2; neighbours 1 N at 1.22 Å, 1 F at 1.37 Å
N ×2; neighbours 1 F at 1.32 Å
N ×2; neighbours 1 N at 1.23 Å, 1 F at 1.38 Å
N ×2; neighbours 1 F at 1.33 Å
N ×2; neighbours 1 N at 1.23 Å, 1 F at 1.39 Å
N ×2; neighbours 1 N at 1.22 Å, 1 F at 1.41 Å
N ×2; neighbours 1 N at 1.22 Å, 1 F at 1.41 Å
F ×2; neighbours 1 Ti at 1.74 Å
F ×2; neighbours 1 Ti at 1.75 Å
F ×2; neighbours 1 Ti at 1.74 Å
F ×2; neighbours 1 Ti at 1.74 Å
F ×2; neighbours 1 N at 1.32 Å
F ×2; neighbours 1 N at 1.38 Å
F ×2; neighbours 1 Ti at 1.73 Å
F ×2; neighbours 1 Ti at 1.73 Å
F ×2; neighbours 2 Ti at 1.89–2.09 Å
F ×2; neighbours 2 Ti at 1.89–2.09 Å
F ×2; neighbours 2 Ti at 1.88–2.09 Å
F ×2; neighbours 2 Ti at 1.88–2.09 Å
F ×2; neighbours 1 Ti at 1.74 Å
F ×2; neighbours 1 Ti at 1.74 Å
F ×2; neighbours 1 Ti at 1.74 Å
F ×2; neighbours 1 Ti at 1.74 Å
F ×2; neighbours 1 N at 1.37 Å
F ×2; neighbours 1 N at 1.37 Å
F ×2; neighbours 1 Ti at 1.76 Å
F ×2; neighbours 1 Ti at 1.75 Å
F ×2; neighbours 2 Ti at 1.86–2.08 Å
F ×2; neighbours 2 Ti at 1.86–2.09 Å
F ×2; neighbours 1 Ti at 1.76 Å
F ×2; neighbours 1 Ti at 1.76 Å
F ×2; neighbours 1 Ti at 1.74 Å
F ×2; neighbours 1 Ti at 1.74 Å
F ×2; neighbours 1 N at 1.41 Å, 1 Ti at 2.43 Å
F ×2; neighbours 1 N at 1.41 Å, 1 Ti at 2.43 Å
F ×2; neighbours 1 Ti at 1.73 Å
F ×2; neighbours 1 Ti at 1.73 Å
F ×2; neighbours 2 Ti at 1.91–2.06 Å
F ×2; neighbours 2 Ti at 1.91–2.07 Å
F ×2; neighbours 1 N at 1.33 Å
F ×2; neighbours 1 N at 1.39 Å
F ×2; neighbours 1 Ti at 1.74 Å
F ×2; neighbours 1 Ti at 1.74 Å
F ×2; neighbours 1 Ti at 1.74 Å
F ×2; neighbours 1 Ti at 1.74 Å
F ×2; neighbours 1 Ti at 1.74 Å
F ×2; neighbours 1 Ti at 1.74 Å
Volume 108.3 Å³ per formula unit, formation energy -2.291 eV/atom

Crystal structures (±4 kJ/mol per atom)

TiNF
Space group I4_1md (No. 109), 12 atoms in the conventional cell
Cell: a = 3.886 Å, c = 9.810 Å
Ti ×4 at 0.5000 0.5000 0.4011; neighbours 3 N at 1.78–2.06 Å, 3 F at 1.94–2.54 Å
N ×4 at 0.0000 0.0000 0.0821; neighbours 3 Ti at 1.78–2.06 Å
F ×4 at 0.5000 0.5000 0.1422; neighbours 3 Ti at 1.94–2.54 Å
Volume 37.0 Å³ per formula unit, formation energy -619 kJ/mol

UN4F8
Space group P-1 (No. 2), 26 atoms in the conventional cell
Cell: a = 6.153 Å, b = 8.358 Å, c = 10.830 Å, α = 107.16 °, β = 90.67 °, γ = 108.60 °
U ×2 at 0.0086 0.9986 0.7520; neighbours 6 F at 1.99 Å
N ×2 at 0.6769 0.4648 0.8996; neighbours 1 F at 1.32 Å
N ×2 at 0.2081 0.5024 0.5827; neighbours 1 F at 1.32 Å
N ×2 at 0.6358 0.2305 0.5926
N ×2 at 0.3616 0.7628 0.9053
F ×2 at 0.4230 0.5455 0.6325; neighbours 1 N at 1.32 Å
F ×2 at 0.8851 0.4681 0.8701; neighbours 1 N at 1.32 Å
F ×2 at 0.7428 0.0667 0.8245; neighbours 1 U at 1.99 Å
F ×2 at 0.8373 0.9038 0.5735; neighbours 1 U at 2.00 Å
F ×2 at 0.8725 0.7599 0.7743; neighbours 1 U at 1.99 Å
F ×2 at 0.1475 0.2371 0.7297; neighbours 1 U at 1.99 Å
F ×2 at 0.1774 0.0942 0.9313; neighbours 1 U at 2.00 Å
F ×2 at 0.2742 0.9301 0.6796; neighbours 1 U at 1.99 Å
Volume 250.5 Å³ per formula unit, formation energy -834 kJ/mol

VN2F6
Space group Fm-3m (No. 225), 36 atoms in the conventional cell
Cell: a = 7.766 Å
V ×4 at 0.0000 0.5000 0.0000; neighbours 6 F at 1.78 Å
N ×8 at 0.2500 0.2500 0.7500
F ×24 at 0.7287 0.5000 0.5000; neighbours 1 V at 1.78 Å
Volume 117.1 Å³ per formula unit, formation energy -383 kJ/mol